Crystal structure (computed, machine-learned potential, ±3 kJ/mol per atom)

### AgYI4O12
Space group Cc (No. 9), 144 atoms in the conventional cell
Cell: a = 31.164 Å, b = 5.537 Å, c = 12.519 Å, β = 91.09 °
Y ×4 at 0.9831 0.7863 0.8313
Y ×4 at 0.7776 0.1924 0.8261
Ag ×4 at 0.8667 0.7093 0.7113
Ag ×4 at 0.9401 0.7634 0.1257
I ×4 at 0.5596 0.7553 0.7397
I ×4 at 0.5985 0.3136 0.9673
I ×4 at 0.5028 0.8003 0.0374
I ×4 at 0.8975 0.2520 0.8714
I ×4 at 0.8381 0.7983 0.0294
I ×4 at 0.7002 0.7393 0.9241
I ×4 at 0.6613 0.1782 0.6956
I ×4 at 0.7586 0.7041 0.6191
O ×4 at 0.5135 0.5617 0.7102
O ×4 at 0.5566 0.9405 0.6209
O ×4 at 0.5338 0.9592 0.8320
O ×4 at 0.5494 0.4360 0.9063
O ×4 at 0.6356 0.4749 0.8846
O ×4 at 0.5999 0.4985 0.0858
O ×4 at 0.9679 0.0971 0.9603
O ×4 at 0.9817 0.5855 0.9891
O ×4 at 0.9712 0.3244 0.1558
O ×4 at 0.9199 0.0136 0.7874
O ×4 at 0.9272 0.4965 0.8117
O ×4 at 0.8488 0.3217 0.7935
O ×4 at 0.8331 0.9026 0.8916
O ×4 at 0.8752 0.5504 0.0178
O ×4 at 0.8782 0.0117 0.0748
O ×4 at 0.7450 0.9433 0.9525
O ×4 at 0.7038 0.5680 0.0469
O ×4 at 0.7269 0.5333 0.8351
O ×4 at 0.7113 0.0562 0.7515
O ×4 at 0.6255 0.0119 0.7803
O ×4 at 0.6585 0.9982 0.5759
O ×4 at 0.7939 0.9178 0.6885
O ×4 at 0.7804 0.4362 0.6794
O ×4 at 0.7895 0.6673 0.4987
Volume 270.0 Å³ per formula unit, formation energy −1591 kJ/mol